Relaxed crystal structures (computed, ±0.7 kcal/mol per atom)

### Ba2NdIrO6
Space group Fm-3m (No. 225), 40 atoms in the conventional cell
Cell: a = 8.447 Å
Ba ×8 at 0.2500 0.2500 0.2500; neighbours 12 O at 2.99 Å
Nd ×4 at 0.5000 0.0000 0.0000; neighbours 6 O at 2.26 Å
Ir ×4 at 0.0000 0.0000 0.0000; neighbours 6 O at 1.96 Å
O ×24 at 0.0000 0.0000 0.2319; neighbours 1 Ir at 1.96 Å, 1 Nd at 2.26 Å, 4 Ba at 2.99 Å
Volume 150.7 Å³ per formula unit, formation energy -595 kcal/mol

### Ba3NdIrRuO9
Space group P6_3mc (No. 186), 30 atoms in the conventional cell
Cell: a = 5.900 Å, c = 14.720 Å
Ba ×2 at 0.6667 0.3333 0.9032; neighbours 12 O at 2.87–3.17 Å
Ba ×2 at 0.3333 0.6667 0.1017; neighbours 12 O at 2.84–3.27 Å
Ba ×2 at 0.0000 0.0000 0.2498; neighbours 12 O at 2.95–2.98 Å
Nd ×2 at 0.0000 0.0000 0.0010; neighbours 6 O at 2.23–2.28 Å
Ir ×2 at 0.6667 0.3333 0.1662; neighbours 6 O at 1.95–2.04 Å, 1 Ru at 2.48 Å
Ru ×2 at 0.3333 0.6667 0.8346; neighbours 6 O at 1.91–2.02 Å, 1 Ir at 2.48 Å
O ×6 at 0.8220 0.6439 0.4072; neighbours 1 Ru at 1.91 Å, 1 Nd at 2.28 Å, 4 Ba at 2.95–3.27 Å
O ×6 at 0.1775 0.3551 0.5893; neighbours 1 Ir at 1.95 Å, 1 Nd at 2.23 Å, 4 Ba at 2.96–3.17 Å
O ×6 at 0.5092 0.0184 0.2513; neighbours 1 Ru at 2.02 Å, 1 Ir at 2.04 Å, 4 Ba at 2.84–2.95 Å
Volume 221.9 Å³ per formula unit, formation energy -826 kcal/mol

* * *

Relaxed crystal structures (±0.03 eV/atom)

Ba2Ir3O9
Space group I23 (No. 197), 56 atoms in the conventional cell
Cell: a = 9.393 Å
Ba ×8 at 0.6875 0.3125 0.3125
Ir ×12 at 0.0000 0.6566 0.5000
O ×12 at 0.5000 0.1416 0.5000
O ×24 at 0.9823 0.6591 0.7065
Volume 207.2 Å³ per formula unit, formation energy -1.524 eV/atom

---

Ba7Ir6O19
Space group C2/m (No. 12), 64 atoms in the conventional cell
Cell: a = 14.722 Å, b = 5.730 Å, c = 10.973 Å, β = 99.34 °
Ba ×2 at 0.5000 0.0000 0.0000
Ba ×4 at 0.1453 0.0000 0.4459
Ba ×4 at 0.4276 0.0000 0.3377
Ba ×4 at 0.1989 0.0000 0.0923
Ir ×4 at 0.3183 0.5000 0.2334
Ir ×4 at 0.1557 0.5000 0.2812
Ir ×4 at 0.4764 0.5000 0.1758
O ×2 at 0.5000 0.5000 0.0000
O ×4 at 0.2985 0.0000 0.8877
O ×4 at 0.4442 0.5000 0.3507
O ×4 at 0.1064 0.5000 0.4387
O ×8 at 0.4284 0.2526 0.7894
O ×8 at 0.2421 0.7682 0.6645
O ×8 at 0.1252 0.7639 0.8700
Volume 456.7 Å³ per formula unit, formation energy -1.901 eV/atom

---

Ba14Pd3Ir8O33
Space group P321 (No. 150), 174 atoms in the conventional cell
Cell: a = 10.045 Å, c = 30.043 Å
Ba ×3 at 0.0000 0.3543 0.0000
Ba ×6 at 0.0003 0.6460 0.3608
Ba ×6 at 0.0188 0.3323 0.5697
Ba ×3 at 0.6687 0.0000 0.5000
Ba ×6 at 0.6879 0.6685 0.7085
Ba ×6 at 0.0015 0.6707 0.7825
Ba ×6 at 0.3313 0.3116 0.0698
Ba ×6 at 0.0017 0.3308 0.1436
Ir ×2 at 0.0000 0.0000 0.9031
Ir ×2 at 0.6667 0.3333 0.7504
Ir ×2 at 0.6667 0.3333 0.0287
Ir ×2 at 0.0000 0.0000 0.1807
Ir ×2 at 0.6667 0.3333 0.6674
Ir ×2 at 0.3333 0.6667 0.1636
Ir ×2 at 0.3333 0.6667 0.6089
Ir ×2 at 0.3333 0.6667 0.8882
Ir ×2 at 0.0000 0.0000 0.2646
Ir ×2 at 0.6667 0.3333 0.1979
Ir ×2 at 0.6667 0.3333 0.4740
Ir ×2 at 0.0000 0.0000 0.4587
Pd ×2 at 0.0000 0.0000 0.3616
Pd ×2 at 0.6667 0.3333 0.2944
Pd ×2 at 0.3333 0.6667 0.4296
Pd ×2 at 0.6667 0.3333 0.9326
Pd ×1 at 0.0000 0.0000 0.0000
O ×6 at 0.1535 0.1613 0.4185
O ×3 at 0.0000 0.1615 0.5000
O ×6 at 0.8360 0.3458 0.0715
O ×6 at 0.1752 0.6551 0.1239
O ×6 at 0.6808 0.1834 0.9886
O ×6 at 0.3451 0.5093 0.2897
O ×6 at 0.8173 0.3267 0.5142
O ×6 at 0.6793 0.4968 0.6273
O ×6 at 0.8373 0.9963 0.8597
O ×6 at 0.3243 0.8189 0.2080
O ×6 at 0.1752 0.5206 0.7621
O ×6 at 0.0037 0.1627 0.2212
O ×6 at 0.3238 0.5054 0.8465
O ×6 at 0.0104 0.1621 0.0567
O ×6 at 0.1834 0.5029 0.6492
O ×6 at 0.0104 0.8488 0.6950
O ×6 at 0.8366 0.4912 0.4325
Volume 875.1 Å³ per formula unit, formation energy -1.931 eV/atom